## Relaxed crystal structure (calculated, ±0.03 eV per atom)

K2LaTa5O15
Space group P4bm (No. 100), 46 atoms in the conventional cell
Cell: a = 12.551 Å, c = 3.917 Å
K ×4 at 0.6701 0.1701 0.9949
La ×2 at 0.5000 0.5000 0.0027
Ta ×2 at 0.5000 0.0000 0.4661
Ta ×8 at 0.5765 0.7144 0.5028
O ×2 at 0.5000 0.0000 0.9944
O ×4 at 0.7832 0.2832 0.5019
O ×8 at 0.5774 0.6946 0.0025
O ×8 at 0.8429 0.5023 0.5028
O ×8 at 0.6329 0.5614 0.5025
Volume 308.5 Å³ per formula unit, formation energy -72.91 eV per formula unit